Relaxed crystal structure (calculated, from a machine-learned potential, ±3 kJ/mol per atom)

### Ba3SrMo4O16
Space group P1 (No. 1), 24 atoms in the conventional cell
Cell: a = 5.523 Å, b = 7.382 Å, c = 10.746 Å, α = 96.26 °, β = 104.87 °, γ = 111.95 °
Ba ×1 at 0.0626 0.4385 0.6897; neighbours 8 O at 2.70–2.75 Å
Ba ×1 at 0.5616 0.9365 0.1853; neighbours 8 O at 2.69–2.76 Å
Ba ×1 at 0.9385 0.5608 0.3129; neighbours 8 O at 2.69–2.79 Å
Sr ×1 at 0.4365 0.0632 0.8112; neighbours 8 O at 2.60–2.66 Å
Mo ×1 at 0.8083 0.6911 0.9330; neighbours 4 O at 1.77 Å
Mo ×1 at 0.3161 0.1841 0.4422; neighbours 4 O at 1.77 Å
Mo ×1 at 0.1839 0.3072 0.0578; neighbours 4 O at 1.77 Å
Mo ×1 at 0.6916 0.8175 0.5669; neighbours 4 O at 1.77 Å
O ×1 at 0.5360 0.4505 0.8560; neighbours 1 Mo at 1.77 Å, 1 Sr at 2.66 Å, 1 Ba at 2.73 Å
O ×1 at 0.0328 0.9509 0.3626; neighbours 1 Mo at 1.77 Å, 2 Ba at 2.69–2.76 Å
O ×1 at 0.0070 0.6943 0.0918; neighbours 1 Mo at 1.77 Å, 2 Ba at 2.73 Å
O ×1 at 0.5150 0.1802 0.5994; neighbours 1 Mo at 1.77 Å, 1 Sr at 2.60 Å, 1 Ba at 2.74 Å
O ×1 at 0.9871 0.2509 0.1659; neighbours 1 Mo at 1.77 Å, 2 Ba at 2.69–2.77 Å
O ×1 at 0.4764 0.7691 0.6676; neighbours 1 Mo at 1.77 Å, 1 Sr at 2.64 Å, 1 Ba at 2.73 Å
O ×1 at 0.3277 0.1342 0.0309; neighbours 1 Mo at 1.77 Å, 1 Sr at 2.63 Å, 1 Ba at 2.72 Å
O ×1 at 0.8081 0.6284 0.5407; neighbours 1 Mo at 1.77 Å, 2 Ba at 2.70–2.77 Å
O ×1 at 0.4602 0.5449 0.1341; neighbours 1 Mo at 1.77 Å, 2 Ba at 2.69–2.79 Å
O ×1 at 0.9850 0.0467 0.6460; neighbours 1 Mo at 1.77 Å, 1 Sr at 2.62 Å, 1 Ba at 2.73 Å
O ×1 at 0.9653 0.3037 0.9041; neighbours 1 Mo at 1.77 Å, 1 Sr at 2.63 Å, 1 Ba at 2.71 Å
O ×1 at 0.4920 0.8208 0.4101; neighbours 1 Mo at 1.77 Å, 2 Ba at 2.72–2.77 Å
O ×1 at 0.0282 0.7526 0.8352; neighbours 1 Mo at 1.77 Å, 1 Sr at 2.64 Å, 1 Ba at 2.75 Å
O ×1 at 0.5285 0.2403 0.3406; neighbours 1 Mo at 1.77 Å, 2 Ba at 2.70–2.74 Å
O ×1 at 0.6670 0.8679 0.9521; neighbours 1 Mo at 1.77 Å, 1 Sr at 2.62 Å, 1 Ba at 2.75 Å
O ×1 at 0.1844 0.3656 0.4639; neighbours 1 Mo at 1.77 Å, 2 Ba at 2.72 Å
Volume 382.3 Å³ per formula unit, formation energy -6256 kJ/mol